Mixtures of solids and their lowest-energy products at 0 K (computed, machine-learned potential)

Gd2S3 + Rb ⟶ GdS + RbGdS2   −26 ± 5 kcal/mol
2 TiS2 + 4 Pd ⟶ Pd4S + Ti2S3   −11 ± 8 kcal/mol
TbF3 + HgF2: no products of lower energy found

* * *

ErCl3 + 3 Cs → Er + 3 CsCl   -87 ± 3 kcal/mol
Rb2O + Re2O7 → 2 RbReO4   -150 ± 5 kcal/mol
AsCl5 + 5 Na → As + 5 NaCl   -412 ± 5 kcal/mol
3 CsF + 2 GaF3 → Cs3Ga2F9   -52 ± 2 kcal/mol